Relaxed crystal structures (calculated, ±0.7 kcal/mol per atom)

Bi2Rh2O7
Space group Fd-3m (No. 227), 88 atoms in the conventional cell, origin choice 2
Cell: a = 10.214 Å
Bi ×16 at 0.5000 0.5000 0.0000
Rh ×16 at 0.0000 0.0000 0.5000
O ×8 at 0.6250 0.6250 0.1250
O ×48 at 0.8750 0.6681 0.3750
Volume 133.2 Å³ per formula unit, formation energy −259 kcal/mol

BiRhO3
Space group Pnma (No. 62), 20 atoms in the conventional cell
Cell: a = 5.824 Å, b = 7.708 Å, c = 5.315 Å
Bi ×4 at 0.9387 0.2500 0.5160
Rh ×4 at 0.5000 0.0000 0.5000
O ×8 at 0.3146 0.5411 0.1699
O ×4 at 0.5385 0.2500 0.3810
Volume 59.6 Å³ per formula unit, formation energy −116 kcal/mol

Bi8Rh8O27
Space group R3m (No. 160), 129 atoms in the conventional cell
Cell: a = 7.181 Å, c = 35.132 Å
Bi ×3 at 0.0000 0.0000 0.5045
Bi ×9 at 0.1630 0.8370 0.5813
Bi ×3 at 0.3333 0.6667 0.6662
Bi ×9 at 0.8338 0.6676 0.4181
Rh ×9 at 0.0004 0.5002 0.4998
Rh ×3 at 0.6667 0.3333 0.5839
Rh ×9 at 0.3351 0.1675 0.6665
Rh ×3 at 0.3333 0.6667 0.4165
O ×9 at 0.6101 0.8050 0.5131
O ×9 at 0.9507 0.4754 0.5562
O ×9 at 0.8037 0.1963 0.6113
O ×9 at 0.2764 0.1382 0.3472
O ×9 at 0.1399 0.2798 0.6516
O ×3 at 0.3333 0.6667 0.5969
O ×9 at 0.6098 0.8049 0.3888
O ×3 at 0.6667 0.3333 0.3952
O ×9 at 0.4733 0.9465 0.4444
O ×9 at 0.8070 0.1930 0.4868
O ×3 at 0.0000 0.0000 0.4457
Volume 523.0 Å³ per formula unit, formation energy −1021 kcal/mol

Bi6Rh12O29
Space group C2/m (No. 12), 188 atoms in the conventional cell
Cell: a = 19.828 Å, b = 12.201 Å, c = 9.446 Å, β = 97.38 °
Bi ×4 at 0.5734 0.0000 0.1702
Bi ×4 at 0.1062 0.0000 0.8154
Bi ×8 at 0.4122 0.8336 0.1479
Bi ×8 at 0.5658 0.3367 0.1574
Rh ×8 at 0.6333 0.2513 0.5028
Rh ×4 at 0.3668 0.0000 0.4908
Rh ×4 at 0.5000 0.3779 0.5000
Rh ×4 at 0.8665 0.0000 0.5063
Rh ×4 at 0.7443 0.0000 0.9993
Rh ×8 at 0.7338 0.8740 0.2757
Rh ×4 at 0.5000 0.8720 0.5000
Rh ×8 at 0.7629 0.1250 0.7270
Rh ×4 at 0.7500 0.2500 0.0000
O ×4 at 0.5379 0.0000 0.3991
O ×8 at 0.5386 0.7453 0.3881
O ×8 at 0.1593 0.8732 0.3803
O ×8 at 0.3103 0.7460 0.8426
O ×4 at 0.7185 0.0000 0.6252
O ×8 at 0.6972 0.1286 0.8842
O ×8 at 0.2810 0.2508 0.3760
O ×8 at 0.4412 0.8257 0.9105
O ×8 at 0.5478 0.6322 0.9087
O ×4 at 0.3138 0.0000 0.8389
O ×8 at 0.6564 0.1238 0.3868
O ×4 at 0.5615 0.0000 0.9021
O ×8 at 0.5944 0.1269 0.6140
O ×8 at 0.7942 0.1215 0.1154
O ×4 at 0.8076 0.0000 0.8480
O ×4 at 0.0376 0.0000 0.3854
O ×4 at 0.2194 0.0000 0.6226
O ×8 at 0.5953 0.3799 0.6090
Volume 566.6 Å³ per formula unit, formation energy −1053 kcal/mol

BiRu2O7
Space group Imma (No. 74), 40 atoms in the conventional cell
Cell: a = 7.075 Å, b = 7.092 Å, c = 9.945 Å
Bi ×4 at 0.2500 0.2500 0.2500
Ru ×4 at 0.0000 0.5000 0.5000
Ru ×4 at 0.2500 0.7500 0.2500
O ×4 at 0.0000 0.2500 0.4220
O ×4 at 0.5000 0.2500 0.7004
O ×16 at 0.1915 0.0379 0.6311
O ×4 at 0.0000 0.2500 0.1350
Volume 124.8 Å³ per formula unit, formation energy −189 kcal/mol

Bi15Ru16O55
Space group P1 (No. 1), 172 atoms in the conventional cell
Cell: a = 7.242 Å, b = 7.249 Å, c = 47.504 Å, α = 90.20 °, β = 94.19 °, γ = 119.85 °
Bi: neighbours 6 to 8 O at 2.06–2.92 Å
Ru: neighbours 6 O at 1.84–2.04 Å
O: neighbours 0 to 2 Ru at 1.84–2.04 Å, 0 to 4 Bi at 2.06–2.92 Å
Volume 1077.4 Å³ per formula unit, formation energy −2177 kcal/mol

Bi3Ru3O11
Space group Pn-3 (No. 201), 68 atoms in the conventional cell, origin choice 2
Cell: a = 9.244 Å
Bi ×4 at 0.5000 0.5000 0.5000
Bi ×8 at 0.8842 0.8842 0.8842
Ru ×12 at 0.8869 0.2500 0.7500
O ×12 at 0.0892 0.7500 0.7500
O ×8 at 0.6473 0.6473 0.6473
O ×24 at 0.0988 0.7441 0.0361
Volume 197.5 Å³ per formula unit, formation energy −441 kcal/mol

Bi2S2O9
Space group C2/c (No. 15), 312 atoms in the conventional cell
Cell: a = 31.961 Å, b = 6.721 Å, c = 22.490 Å, β = 119.80 °
Bi ×8 at 0.1464 0.0585 0.2061
Bi ×8 at 0.1034 0.0092 0.0160
Bi ×8 at 0.2270 0.0738 0.1261
Bi ×8 at 0.6858 0.4552 0.9387
Bi ×8 at 0.5237 0.0113 0.1201
Bi ×8 at 0.4385 0.0490 0.1910
S ×8 at 0.1416 0.5381 0.2234
S ×8 at 0.5862 0.9960 0.9976
S ×8 at 0.2479 0.5572 0.1751
S ×8 at 0.6978 0.9646 0.9578
S ×8 at 0.5243 0.5440 0.1028
S ×8 at 0.4206 0.5545 0.1797
O ×8 at 0.5093 0.0467 0.2020
O ×8 at 0.1573 0.0468 0.1207
O ×8 at 0.1730 0.0008 0.0217
O ×8 at 0.1232 0.3958 0.1651
O ×8 at 0.1620 0.7153 0.2087
O ×8 at 0.1767 0.4398 0.2860
O ×8 at 0.5977 0.1020 0.2270
O ×8 at 0.1205 0.3405 0.0042
O ×8 at 0.0515 0.4217 0.0165
O ×8 at 0.5570 0.0501 0.9221
O ×8 at 0.1129 0.6706 0.0369
O ×8 at 0.2875 0.4946 0.1638
O ×8 at 0.2718 0.5917 0.2517
O ×8 at 0.2253 0.7421 0.1389
O ×8 at 0.2110 0.4050 0.1549
O ×8 at 0.6614 0.1208 0.9443
O ×8 at 0.7359 0.0627 0.9470
O ×8 at 0.2219 0.3887 0.0276
O ×8 at 0.6742 0.8018 0.9077
O ×8 at 0.5399 0.6863 0.1616
O ×8 at 0.4935 0.6537 0.0404
O ×8 at 0.0696 0.9724 0.1053
O ×8 at 0.4995 0.3710 0.1111
O ×8 at 0.3961 0.4964 0.1047
O ×8 at 0.4543 0.7174 0.1921
O ×8 at 0.4476 0.3842 0.2212
O ×8 at 0.3811 0.6158 0.1910
Volume 174.7 Å³ per formula unit, formation energy −445 kcal/mol


Relaxed crystal structures (±3 kJ/mol per atom)

Bi14SO24
Space group P1 (No. 1), 39 atoms in the conventional cell
Cell: a = 8.640 Å, b = 8.641 Å, c = 10.491 Å, α = 65.90 °, β = 65.84 °, γ = 89.65 °
Bi ×1 at 0.4678 0.2699 0.6623; neighbours 5 O at 2.08–2.73 Å
Bi ×1 at 0.7293 0.1223 0.3400; neighbours 5 O at 2.08–2.80 Å
Bi ×1 at 0.6481 0.6526 0.6944; neighbours 8 O at 2.27–2.84 Å
Bi ×1 at 0.9325 0.5260 0.3447; neighbours 5 O at 2.08–2.69 Å
Bi ×1 at 0.2103 0.4330 0.0057; neighbours 7 O at 2.20–2.87 Å
Bi ×1 at 0.8707 0.0599 0.6654; neighbours 5 O at 2.09–2.74 Å
Bi ×1 at 0.1277 0.9307 0.3403; neighbours 5 O at 2.07–2.74 Å
Bi ×1 at 0.4325 0.7812 0.0070; neighbours 6 O at 2.20–2.88 Å
Bi ×1 at 0.0676 0.4668 0.6617; neighbours 5 O at 2.09–2.73 Å
Bi ×1 at 0.3432 0.3413 0.3157; neighbours 8 O at 2.30–2.77 Å
Bi ×1 at 0.5626 0.2106 0.0028; neighbours 6 O at 2.22–2.85 Å
Bi ×1 at 0.2727 0.8693 0.6636; neighbours 5 O at 2.09–2.77 Å
Bi ×1 at 0.5342 0.7221 0.3420; neighbours 5 O at 2.09–2.73 Å
Bi ×1 at 0.7825 0.5576 0.0034; neighbours 6 O at 2.19–2.90 Å
S ×1 at 0.0055 0.0267 0.9765; neighbours 4 O at 1.48 Å
O ×1 at 0.4897 0.8109 0.5194; neighbours 4 Bi at 2.09–2.80 Å
O ×1 at 0.3938 0.6949 0.8495; neighbours 4 Bi at 2.20–2.53 Å
O ×1 at 0.4561 0.3927 0.8493; neighbours 4 Bi at 2.22–2.55 Å
O ×1 at 0.6659 0.4856 0.5163; neighbours 4 Bi at 2.08–2.75 Å
O ×1 at 0.0290 0.1654 0.0199; neighbours 1 S at 1.49 Å, 1 Bi at 2.72 Å
O ×1 at 0.8823 0.3670 0.2481; neighbours 4 Bi at 2.11–2.90 Å
O ×1 at 0.6216 0.1190 0.7614; neighbours 4 Bi at 2.13–2.88 Å
O ×1 at 0.8194 0.9909 0.5152; neighbours 4 Bi at 2.09–2.75 Å
O ×1 at 0.0776 0.8785 0.0482; neighbours 1 S at 1.48 Å
O ×1 at 0.6920 0.7542 0.8520; neighbours 4 Bi at 2.19–2.56 Å
O ×1 at 0.7593 0.4531 0.8505; neighbours 4 Bi at 2.21–2.55 Å
O ×1 at 0.0017 0.3270 0.4940; neighbours 4 Bi at 2.08–2.74 Å
O ×1 at 0.0009 0.6649 0.5080; neighbours 4 Bi at 2.09–2.84 Å
O ×1 at 0.2385 0.5392 0.1617; neighbours 4 Bi at 2.20–2.52 Å
O ×1 at 0.3022 0.2372 0.1579; neighbours 4 Bi at 2.20–2.55 Å
O ×1 at 0.1783 0.9983 0.4895; neighbours 4 Bi at 2.07–2.77 Å
O ×1 at 0.3796 0.8758 0.2467; neighbours 4 Bi at 2.13–2.85 Å
O ×1 at 0.1175 0.6230 0.7597; neighbours 4 Bi at 2.13–2.87 Å
O ×1 at 0.0972 0.0959 0.8043; neighbours 1 S at 1.48 Å
O ×1 at 0.3341 0.5062 0.4893; neighbours 4 Bi at 2.09–2.73 Å
O ×1 at 0.5389 0.6001 0.1599; neighbours 4 Bi at 2.22–2.52 Å
O ×1 at 0.6060 0.3012 0.1573; neighbours 4 Bi at 2.22–2.54 Å
O ×1 at 0.5126 0.1761 0.4883; neighbours 4 Bi at 2.08–2.77 Å
O ×1 at 0.8188 0.9729 0.0284; neighbours 1 S at 1.48 Å
Volume 640.0 Å³ per formula unit, formation energy -4727 kJ/mol

---

Bi2S3O12
Space group C2/c (No. 15), 68 atoms in the conventional cell
Cell: a = 14.500 Å, b = 8.852 Å, c = 8.675 Å, β = 119.65 °
Bi ×8 at 0.0871 0.2818 0.6163; neighbours 8 O at 2.21–2.80 Å
S ×4 at 0.0000 0.0538 0.2500; neighbours 4 O at 1.46–1.48 Å
S ×8 at 0.1526 0.3830 0.0913; neighbours 4 O at 1.46–1.49 Å
O ×8 at 0.9201 0.1507 0.1066; neighbours 1 S at 1.48 Å, 1 Bi at 2.21 Å
O ×8 at 0.2591 0.7960 0.2722; neighbours 1 S at 1.46 Å, 1 Bi at 2.28 Å
O ×8 at 0.3980 0.2059 0.0758; neighbours 1 S at 1.49 Å, 2 Bi at 2.57 Å
O ×8 at 0.4301 0.0945 0.8572; neighbours 1 S at 1.49 Å, 2 Bi at 2.52–2.80 Å
O ×8 at 0.1867 0.5319 0.0627; neighbours 1 S at 1.47 Å, 1 Bi at 2.38 Å
O ×8 at 0.4425 0.5362 0.8158; neighbours 1 S at 1.46 Å, 1 Bi at 2.35 Å
Volume 241.9 Å³ per formula unit, formation energy -2392 kJ/mol

---

Bi2SO7
Space group P2_1/c (No. 14), 40 atoms in the conventional cell
Cell: a = 7.810 Å, b = 12.829 Å, c = 5.511 Å, β = 105.65 °
Bi ×4 at 0.4125 0.3763 0.5050; neighbours 7 O at 2.20–2.69 Å
Bi ×4 at 0.8075 0.3809 0.2383; neighbours 9 O at 2.16–2.85 Å
S ×4 at 0.1373 0.3703 0.8947; neighbours 4 O at 1.46–1.49 Å
O ×4 at 0.6352 0.2681 0.3685; neighbours 1 O at 1.46 Å, 3 Bi at 2.22–2.85 Å
O ×4 at 0.6009 0.4639 0.3513; neighbours 3 Bi at 2.16–2.21 Å
O ×4 at 0.6445 0.3448 0.8418; neighbours 1 O at 1.46 Å, 2 Bi at 2.25 Å
O ×4 at 0.3049 0.3167 0.8940; neighbours 1 S at 1.48 Å, 2 Bi at 2.62 Å
O ×4 at 0.0686 0.4218 0.6468; neighbours 1 S at 1.48 Å, 2 Bi at 2.65–2.72 Å
O ×4 at 0.0090 0.2969 0.9473; neighbours 1 S at 1.46 Å, 2 Bi at 2.75–2.83 Å
O ×4 at 0.1807 0.4533 0.0898; neighbours 1 S at 1.49 Å, 2 Bi at 2.69–2.81 Å
Volume 132.9 Å³ per formula unit, formation energy -1177 kJ/mol